Ni11Fe14O32 polymorphs (computed, from a machine-learned potential, ±9 kcal/mol)

1) P1, 582.3 Å³ per formula unit, energy above the lowest 1.7 kcal/mol; a = 5.847 Å, b = 5.939 Å, c = 19.509 Å, α = 89.3 °, β = 81.4 °, γ = 60.6 °
   Fe: 4 to 6 O at 1.80–2.20 Å, 0 to 1 Ni at 2.30 Å
   Ni: 4 to 6 O at 1.92–2.19 Å, 0 to 2 Fe at 2.30 Å
   O: 1 to 4 Fe at 1.80–2.20 Å, 0 to 4 Ni at 1.92–2.19 Å
2) P1, 581.8 Å³ per formula unit, energy above the lowest 0.0 kcal/mol; a = 5.846 Å, b = 5.892 Å, c = 19.665 Å, α = 88.7 °, β = 81.6 °, γ = 60.5 °
   Fe: 4 to 6 O at 1.85–2.25 Å, 0 to 1 Ni at 2.46–2.48 Å
   Ni: 4 to 6 O at 1.93–2.33 Å, 0 to 2 Fe at 2.46–2.48 Å
   O: 1 to 4 Fe at 1.85–2.25 Å, 0 to 4 Ni at 1.93–2.33 Å


Li4Ni3FeO8 polymorphs (±7 meV/atom)

A) C2/m, 135.2 Å³ per formula unit, relative energy 11 meV/atom; a = 10.163 Å, b = 5.627 Å, c = 5.702 Å, β = 124.0 °
   Li: 6 O at 2.01–2.18 Å
   Fe: 6 O at 1.86–2.14 Å
   Ni: 6 O at 1.89–2.12 Å
   O: 0 to 1 Fe at 1.86–2.14 Å, 2 to 3 Ni at 1.89–2.12 Å, 3 Li at 2.01–2.18 Å
B) P-1, 135.1 Å³ per formula unit, relative energy 0 meV/atom; a = 5.687 Å, b = 5.735 Å, c = 5.746 Å, α = 119.2 °, β = 91.1 °, γ = 118.9 °
   Li: 6 O at 1.99–2.23 Å
   Fe: 6 O at 1.99–2.03 Å
   Ni: 6 O at 1.89–2.11 Å
   O: 2 to 3 Ni at 1.89–2.11 Å, 3 Li at 1.99–2.23 Å, 0 to 1 Fe at 1.99–2.03 Å


Crystal structure (±0.03 eV/atom)

### MgNi2Fe4O8
Space group Imm2 (No. 44), 30 atoms in the conventional cell
Cell: a = 5.796 Å, b = 6.453 Å, c = 8.301 Å
Mg ×2 at 0.5000 0.0000 0.3106; neighbours 4 O at 1.93–2.01 Å
Fe ×2 at 0.5000 0.0000 0.6256; neighbours 6 O at 1.94–2.19 Å
Fe ×2 at 0.0000 0.0000 0.6649; neighbours 6 O at 1.99–2.26 Å
Fe ×4 at 0.2202 0.0000 0.0538; neighbours 5 O at 1.92–2.13 Å, 1 Fe at 2.55 Å
Ni ×4 at 0.5000 0.2718 0.8780; neighbours 6 O at 2.00–2.28 Å
O ×4 at 0.2602 0.0000 0.8246; neighbours 3 Fe at 1.92–2.16 Å, 2 Ni at 2.28 Å
O ×4 at 0.5000 0.1959 0.1219; neighbours 3 Fe at 1.99–2.13 Å, 1 Mg at 2.01 Å, 1 Ni at 2.08 Å
O ×4 at 0.0000 0.2001 0.1386; neighbours 3 Fe at 1.94 Å, 1 Ni at 2.00 Å
O ×4 at 0.7731 0.0000 0.4431; neighbours 1 Mg at 1.93 Å, 2 Ni at 2.05 Å, 2 Fe at 2.19–2.26 Å
Volume 155.2 Å³ per formula unit, formation energy -1.536 eV/atom


Ni2FeO4 polymorphs (±5 kJ/mol)

1) Fd-3m, 68.6 Å³ per formula unit, energy above the lowest 0.4 kJ/mol; a = 8.188 Å; origin choice 2
   Fe (0.875, 0.375, 0.875): 4 O at 1.87 Å
   Ni (0.750, 0.250, 0.500): 6 O at 1.99 Å
   O (0.757, 0.493, 0.493): 1 Fe at 1.87 Å, 3 Ni at 1.99 Å

2) R-3m, 68.7 Å³ per formula unit, energy above the lowest 0.0 kJ/mol; a = 5.783 Å, c = 14.221 Å
   Fe (0.000, 0.000, 0.373): 4 O at 1.85–1.88 Å
   Ni (0.500, 0.500, 0.500): 6 O at 1.98–2.01 Å
   Ni (0.667, 0.333, 0.333): 6 O at 1.95 Å
   O (0.178, 0.822, 0.584): 1 Fe at 1.88 Å, 3 Ni at 1.95–2.01 Å
   O (0.667, 0.333, 0.575): 1 Fe at 1.85 Å, 3 Ni at 1.98 Å


Crystal structures (±5 kJ/mol per atom)

### Li2NiFeO4
Space group C222_1 (No. 20), 32 atoms in the conventional cell
Cell: a = 5.689 Å, b = 8.337 Å, c = 5.689 Å
Li ×4 at 0.2490 0.5000 0.5000; neighbours 6 O at 2.02–2.20 Å
Li ×4 at 0.0000 0.2471 0.2500; neighbours 6 O at 2.01–2.32 Å
Fe ×4 at 0.2484 0.5000 0.0000; neighbours 6 O at 1.98–2.02 Å
Ni ×4 at 0.0000 0.7530 0.2500; neighbours 6 O at 1.89–2.10 Å
O ×8 at 0.7397 0.2634 0.4889; neighbours 2 Ni at 1.93–2.10 Å, 1 Fe at 1.98 Å, 3 Li at 2.01–2.20 Å
O ×4 at 0.0000 0.4748 0.7500; neighbours 1 Ni at 1.90 Å, 2 Fe at 2.02 Å, 3 Li at 2.02–2.32 Å
O ×4 at 0.0000 0.9796 0.2500; neighbours 1 Ni at 1.89 Å, 3 Li at 2.02–2.23 Å, 2 Fe at 2.02 Å
Volume 67.5 Å³ per formula unit, formation energy -1342 kJ/mol

### Ru4H2C13O13
Space group P-1 (No. 2), 128 atoms in the conventional cell
Cell: a = 8.944 Å, b = 8.973 Å, c = 26.032 Å, α = 81.99 °, β = 88.04 °, γ = 67.53 °
H: neighbours 2 Ru at 1.77–1.80 Å
Ru: neighbours 0 to 2 H at 1.77–1.80 Å, 3 to 4 C at 1.89–2.30 Å, 3 Ru at 2.76–2.95 Å
C: neighbours 1 O at 1.14–1.17 Å, 1 to 2 Ru at 1.89–2.30 Å
O: neighbours 1 C at 1.14–1.17 Å
Volume 477.9 Å³ per formula unit, formation energy -2078 kJ/mol

### CeOs2Ir2B4
Space group P4_2 (No. 77), 18 atoms in the conventional cell
Cell: a = 7.590 Å, c = 3.976 Å
Ce ×2 at 0.0000 0.5000 0.2433; neighbours 12 B at 2.90–3.49 Å, 6 Ir at 3.16–3.65 Å, 6 Os at 3.20–3.74 Å, 2 Ce at 3.98 Å
B ×4 at 0.7830 0.1611 0.3613; neighbours 1 B at 1.81 Å, 1 Ir at 2.11 Å, 4 Os at 2.12–2.77 Å, 3 Ce at 2.90–3.49 Å
B ×4 at 0.7224 0.3388 0.6437; neighbours 1 B at 1.81 Å, 3 Ir at 2.12–2.18 Å, 1 Os at 2.13 Å, 3 Ce at 2.91–3.41 Å
Ir ×4 at 0.3905 0.6554 0.1390; neighbours 4 B at 2.11–2.18 Å, 1 Os at 2.85 Å, 5 Ir at 2.85–2.89 Å, 3 Ce at 3.16–3.65 Å
Os ×4 at 0.1086 0.8553 0.8594; neighbours 5 B at 2.12–2.77 Å, 5 Os at 2.75–2.78 Å, 1 Ir at 2.85 Å, 3 Ce at 3.20–3.74 Å
Volume 114.5 Å³ per formula unit, formation energy -406 kJ/mol
Same arrangement of atoms: LaOs2Ir2B4, PrOs2Ir2B4


Fe2Ni polymorphs (±1.9 kJ/mol)

1) Fd-3m, 35.2 Å³ per formula unit, relative energy 45.5 kJ/mol; a = 6.554 Å; origin choice 2
   Fe (0.750, 0.750, 0.500): 6 Fe at 2.32 Å, 6 Ni at 2.72 Å
   Ni (0.625, 0.625, 0.125): 12 Fe at 2.72 Å, 4 Ni at 2.84 Å
2) P-3m1, 34.5 Å³ per formula unit, relative energy 0.0 kJ/mol; a = 2.524 Å, c = 6.245 Å
   Fe (0.333, 0.667, 0.172): 3 Ni at 2.52 Å, 9 Fe at 2.52–2.59 Å
   Ni (0.000, 0.000, 0.500): 6 Fe at 2.52 Å, 6 Ni at 2.52 Å